# Mixtures of solids and their lowest-energy products at 0 K (computed, machine-learned potential)

ZrCl4 + W: no products of lower energy found
WBr4 + GeBr4: no products of lower energy found
PbTe + 2 Cs ⟶ Pb + Cs2Te   -2.98 ± 0.15 eV
BBr3 + SiBr4: no products of lower energy found